XMo6S8 (R-3), X = La, Ce, Pr, Nd, Sm, Eu, Tb, Dy, Ho, Er, Tm and Lu (calculated, ±3 kJ/mol per atom)

{"compound": "LaMo6S8", "a (Å)": "9.071", "c (Å)": "11.539", "volume per formula unit (Å³)": "274.1", "energy of formation (kJ/mol)": "-1553"}
{"compound": "CeMo6S8", "a (Å)": "9.047", "c (Å)": "11.489", "volume per formula unit (Å³)": "271.5", "energy of formation (kJ/mol)": "-1547"}
{"compound": "PrMo6S8", "a (Å)": "9.036", "c (Å)": "11.462", "volume per formula unit (Å³)": "270.2", "energy of formation (kJ/mol)": "-1533"}
{"compound": "NdMo6S8", "a (Å)": "9.029", "c (Å)": "11.440", "volume per formula unit (Å³)": "269.2", "energy of formation (kJ/mol)": "-1529"}
{"compound": "SmMo6S8", "a (Å)": "9.021", "c (Å)": "11.400", "volume per formula unit (Å³)": "267.8", "energy of formation (kJ/mol)": "-1520"}
{"compound": "EuMo6S8", "a (Å)": "9.105", "c (Å)": "11.533", "volume per formula unit (Å³)": "276.0", "energy of formation (kJ/mol)": "-1470"}
{"compound": "TbMo6S8", "a (Å)": "9.008", "c (Å)": "11.336", "volume per formula unit (Å³)": "265.5", "energy of formation (kJ/mol)": "-1503"}
{"compound": "DyMo6S8", "a (Å)": "9.011", "c (Å)": "11.308", "volume per formula unit (Å³)": "265.0", "energy of formation (kJ/mol)": "-1507"}
{"compound": "HoMo6S8", "a (Å)": "9.003", "c (Å)": "11.294", "volume per formula unit (Å³)": "264.3", "energy of formation (kJ/mol)": "-1502"}
{"compound": "ErMo6S8", "a (Å)": "8.999", "c (Å)": "11.278", "volume per formula unit (Å³)": "263.6", "energy of formation (kJ/mol)": "-1497"}
{"compound": "TmMo6S8", "a (Å)": "9.000", "c (Å)": "11.258", "volume per formula unit (Å³)": "263.3", "energy of formation (kJ/mol)": "-1486"}
{"compound": "LuMo6S8", "a (Å)": "8.997", "c (Å)": "11.231", "volume per formula unit (Å³)": "262.5", "energy of formation (kJ/mol)": "-1461"}


ZMo6Se8 (R-3), Z = La, Ce, Pr, Nd, Sm, Eu, Tb, Dy, Ho, Er, Tm and Lu (±0.03 eV/atom)

compound,a (Å),c (Å),volume per formula unit (Å³),Z–Se distance (Å),energy of formation (eV/atom)
LaMo6Se8,9.415,12.019,307.5,2.92,-0.869
CeMo6Se8,9.394,11.970,305.0,2.89,-0.863
PrMo6Se8,9.384,11.943,303.6,2.88,-0.855
NdMo6Se8,9.376,11.920,302.5,2.87,-0.853
SmMo6Se8,9.369,11.885,301.2,2.85,-0.847
EuMo6Se8,9.453,12.033,310.4,2.93,-0.831
TbMo6Se8,9.351,11.815,298.3,2.81,-0.834
DyMo6Se8,9.352,11.789,297.6,2.80,-0.837
HoMo6Se8,9.345,11.774,296.8,2.79,-0.834
ErMo6Se8,9.343,11.757,296.3,2.78,-0.830
TmMo6Se8,9.342,11.740,295.8,2.77,-0.824
LuMo6Se8,9.337,11.708,294.6,2.76,-0.805